Relaxed crystal structures (calculated, ±0.05 eV per atom)

Li4Cu3Mn3Nb2O16
Space group P1 (No. 1), 28 atoms in the conventional cell
Cell: a = 5.766 Å, b = 5.772 Å, c = 9.607 Å, α = 90.18 °, β = 91.72 °, γ = 118.08 °
Li ×1 at 0.6537 0.3158 0.9058; neighbours 4 O at 1.90–2.10 Å
Li ×1 at 0.0192 0.0085 0.9925; neighbours 4 O at 1.80–1.93 Å
Li ×1 at 0.0075 0.0081 0.4853; neighbours 4 O at 1.81–2.00 Å
Li ×1 at 0.3247 0.6735 0.4051; neighbours 4 O at 1.89–2.02 Å
Mn ×1 at 0.3447 0.1694 0.2222; neighbours 6 O at 1.86–2.03 Å
Mn ×1 at 0.1702 0.3364 0.7157; neighbours 6 O at 1.82–1.98 Å
Mn ×1 at 0.1736 0.8359 0.7165; neighbours 6 O at 1.85–2.01 Å
Nb ×1 at 0.6936 0.3619 0.4846; neighbours 6 O at 1.85–2.29 Å
Nb ×1 at 0.3406 0.6582 0.9955; neighbours 6 O at 1.83–2.19 Å
Cu ×1 at 0.8359 0.1701 0.2112; neighbours 6 O at 1.89–2.27 Å
Cu ×1 at 0.8354 0.6647 0.2077; neighbours 6 O at 1.90–2.44 Å
Cu ×1 at 0.6606 0.8304 0.7135; neighbours 6 O at 1.94–2.27 Å
O ×1 at 0.8568 0.1935 0.5873; neighbours 1 Nb at 1.90 Å, 1 Li at 1.94 Å, 1 Mn at 1.98 Å, 1 Cu at 2.24 Å
O ×1 at 0.9605 0.5130 0.3599; neighbours 1 Nb at 1.85 Å, 1 Li at 1.89 Å, 2 Cu at 1.99–2.25 Å
O ×1 at 0.6525 0.3281 0.1189; neighbours 1 Mn at 1.89 Å, 2 Cu at 1.90 Å, 1 Li at 2.05 Å
O ×1 at 0.0105 0.9994 0.2975; neighbours 1 Li at 1.81 Å, 1 Mn at 1.87 Å, 2 Cu at 1.89 Å
O ×1 at 0.0072 0.0091 0.8052; neighbours 1 Li at 1.80 Å, 2 Mn at 1.89 Å, 1 Cu at 1.94 Å
O ×1 at 0.8399 0.6820 0.5982; neighbours 1 Nb at 1.94 Å, 1 Cu at 1.98 Å, 1 Li at 2.00 Å, 1 Mn at 2.01 Å
O ×1 at 0.5105 0.0363 0.3430; neighbours 1 Mn at 1.87 Å, 1 Li at 1.95 Å, 1 Cu at 2.12 Å, 1 Nb at 2.13 Å
O ×1 at 0.4577 0.4387 0.3550; neighbours 1 Mn at 1.86 Å, 1 Li at 1.91 Å, 1 Nb at 2.02 Å, 1 Cu at 2.44 Å
O ×1 at 0.6783 0.8119 0.0668; neighbours 1 Nb at 1.83 Å, 1 Li at 1.91 Å, 2 Cu at 2.01–2.27 Å
O ×1 at 0.3201 0.1549 0.6092; neighbours 2 Mn at 1.94 Å, 1 Li at 1.95 Å, 1 Nb at 2.29 Å
O ×1 at 0.4412 0.4689 0.8440; neighbours 1 Mn at 1.82 Å, 1 Li at 1.90 Å, 1 Nb at 2.07 Å, 1 Cu at 2.27 Å
O ×1 at 0.4643 0.9521 0.8363; neighbours 1 Mn at 1.85 Å, 1 Li at 1.96 Å, 1 Cu at 2.00 Å, 1 Nb at 2.16 Å
O ×1 at 0.3173 0.6554 0.6149; neighbours 2 Mn at 1.89–1.91 Å, 1 Cu at 1.96 Å, 1 Li at 2.02 Å
O ×1 at 0.1763 0.3362 0.0977; neighbours 1 Nb at 1.93 Å, 1 Li at 1.93 Å, 1 Mn at 2.03 Å, 1 Cu at 2.08 Å
O ×1 at 0.0329 0.5223 0.8295; neighbours 2 Mn at 1.95 Å, 1 Li at 2.10 Å, 1 Nb at 2.19 Å
O ×1 at 0.2144 0.8648 0.0887; neighbours 1 Nb at 1.90 Å, 1 Li at 1.90 Å, 1 Mn at 2.00 Å, 1 Cu at 2.28 Å
Volume 281.9 Å³ per formula unit, formation energy -56.15 eV per formula unit

RbMg6Cd
Space group Pm (No. 6), 8 atoms in the conventional cell
Cell: a = 5.537 Å, b = 5.000 Å, c = 8.669 Å, β = 102.32 °
Rb ×1 at 0.1314 0.5000 0.4524; neighbours 1 Cd at 3.38 Å, 13 Mg at 3.63–4.51 Å, 2 Rb at 5.00 Å
Mg ×1 at 0.6540 0.5000 0.7860; neighbours 1 Cd at 2.85 Å, 7 Mg at 3.02–3.23 Å, 2 Rb at 3.63–4.31 Å
Mg ×1 at 0.1770 0.5000 0.0057; neighbours 2 Cd at 2.78–3.07 Å, 7 Mg at 3.01–3.33 Å, 1 Rb at 3.93 Å
Mg ×1 at 0.8756 0.0000 0.0056; neighbours 2 Cd at 2.95 Å, 9 Mg at 3.01–3.46 Å
Mg ×1 at 0.4797 0.0000 0.2165; neighbours 2 Cd at 2.95 Å, 6 Mg at 3.14–3.45 Å, 4 Rb at 3.98–4.51 Å
Mg ×1 at 0.2988 0.0000 0.8180; neighbours 9 Mg at 3.12–3.47 Å, 2 Rb at 3.99 Å
Mg ×1 at 0.6968 0.0000 0.5979; neighbours 6 Mg at 3.02–3.47 Å, 4 Rb at 3.86–3.99 Å
Cd ×1 at 0.6867 0.5000 0.1180; neighbours 7 Mg at 2.78–3.07 Å, 1 Rb at 3.38 Å
Volume 234.4 Å³ per formula unit, formation energy 1.07 eV per formula unit

LiCaH3
Space group R-3c (No. 167), 30 atoms in the conventional cell
Cell: a = 5.204 Å, c = 12.346 Å
Li ×6 at 0.3333 0.6667 0.6667; neighbours 6 H at 1.85 Å
Ca ×6 at 0.0000 0.0000 0.7500; neighbours 12 H at 2.29–2.92 Å
H ×18 at 0.7729 0.6667 0.4167; neighbours 2 Li at 1.85 Å, 4 Ca at 2.29–2.92 Å
Volume 48.3 Å³ per formula unit, formation energy -2.71 eV per formula unit
Same arrangement of atoms: BaCeO3, BaTbO3, CoLaO3, LaGaO3